# Crystal structures (calculated, machine-learned potential, ±0.03 eV/atom)

### MgMn4Si8O22
Space group P1 (No. 1), 35 atoms in the conventional cell
Cell: a = 7.047 Å, b = 7.534 Å, c = 8.575 Å, α = 97.03 °, β = 102.17 °, γ = 108.87 °
Mg ×1 at 0.8478 0.2434 0.8566; neighbours 5 O at 1.90–2.19 Å
Mn ×1 at 0.1447 0.3421 0.6207; neighbours 5 O at 2.03–2.26 Å
Mn ×1 at 0.6315 0.3788 0.5992; neighbours 5 O at 2.06–2.22 Å
Mn ×1 at 0.3504 0.6251 0.3969; neighbours 5 O at 1.82–2.17 Å
Mn ×1 at 0.8897 0.6167 0.3793; neighbours 5 O at 1.83–2.34 Å
Si ×1 at 0.7737 0.6201 0.9743; neighbours 4 O at 1.59–1.64 Å
Si ×1 at 0.0480 0.7906 0.7588; neighbours 4 O at 1.61–1.64 Å
Si ×1 at 0.4775 0.7719 0.7882; neighbours 4 O at 1.60–1.65 Å
Si ×1 at 0.2191 0.0209 0.3887; neighbours 4 O at 1.61–1.64 Å
Si ×1 at 0.7639 0.9674 0.5989; neighbours 4 O at 1.58–1.68 Å
Si ×1 at 0.5253 0.2274 0.2093; neighbours 4 O at 1.61–1.63 Å
Si ×1 at 0.9518 0.2133 0.2323; neighbours 4 O at 1.60–1.63 Å
Si ×1 at 0.2480 0.3976 0.0393; neighbours 4 O at 1.59–1.70 Å
O ×1 at 0.1461 0.4078 0.8582; neighbours 1 Si at 1.59 Å, 1 Mn at 2.03 Å, 1 Mg at 2.06 Å
O ×1 at 0.5828 0.7028 0.9424; neighbours 2 Si at 1.60–1.64 Å
O ×1 at 0.7040 0.4176 0.8498; neighbours 1 Si at 1.61 Å, 1 Mg at 1.90 Å, 1 Mn at 2.06 Å
O ×1 at 0.9594 0.7697 0.9164; neighbours 2 Si at 1.61–1.64 Å
O ×1 at 0.2957 0.8445 0.8175; neighbours 2 Si at 1.60 Å
O ×1 at 0.6547 0.9585 0.7551; neighbours 2 Si at 1.65–1.68 Å, 1 Mg at 2.09 Å
O ×1 at 0.4009 0.6031 0.6257; neighbours 1 Si at 1.63 Å, 2 Mn at 1.96–2.19 Å
O ×1 at 0.3267 0.1930 0.5462; neighbours 1 Si at 1.61 Å, 2 Mn at 2.07–2.10 Å
O ×1 at 0.8122 0.1901 0.5932; neighbours 1 Si at 1.61 Å, 1 Mg at 2.19 Å, 2 Mn at 2.20 Å
O ×1 at 0.9936 0.9627 0.6814; neighbours 2 Si at 1.64 Å
O ×1 at 0.9320 0.6039 0.6098; neighbours 1 Si at 1.63 Å, 2 Mn at 1.96–2.22 Å
O ×1 at 0.0755 0.4107 0.3703; neighbours 1 Si at 1.63 Å, 3 Mn at 2.03–2.34 Å
O ×1 at 0.9961 0.0378 0.3027; neighbours 2 Si at 1.61–1.64 Å
O ×1 at 0.1685 0.8055 0.4229; neighbours 1 Si at 1.62 Å, 2 Mn at 1.94–2.17 Å
O ×1 at 0.6311 0.7986 0.4463; neighbours 1 Si at 1.58 Å, 1 Mn at 1.91 Å
O ×1 at 0.6285 0.4135 0.3590; neighbours 1 Si at 1.63 Å, 2 Mn at 1.93–2.10 Å
O ×1 at 0.3661 0.0555 0.2646; neighbours 2 Si at 1.61 Å
O ×1 at 0.7056 0.1589 0.1662; neighbours 2 Si at 1.60 Å
O ×1 at 0.0306 0.2396 0.0687; neighbours 2 Si at 1.63–1.70 Å, 1 Mg at 2.00 Å
O ×1 at 0.3231 0.5840 0.1789; neighbours 1 Si at 1.59 Å, 1 Mn at 1.82 Å
O ×1 at 0.4072 0.2827 0.0513; neighbours 2 Si at 1.61 Å
O ×1 at 0.8402 0.6024 0.1589; neighbours 1 Si at 1.59 Å, 1 Mn at 1.83 Å
Volume 412.1 Å³ per formula unit, formation energy -2.845 eV/atom

### MgMn4Si8O22
Space group P1 (No. 1), 35 atoms in the conventional cell
Cell: a = 6.967 Å, b = 7.463 Å, c = 8.587 Å, α = 101.33 °, β = 102.05 °, γ = 105.75 °
Mg ×1 at 0.5852 0.8124 0.2007; neighbours 6 O at 2.01–2.40 Å
Mn ×1 at 0.1545 0.3459 0.6280; neighbours 5 O at 1.94–2.31 Å
Mn ×1 at 0.6623 0.3844 0.6180; neighbours 6 O at 1.84–2.70 Å
Mn ×1 at 0.3671 0.6163 0.4110; neighbours 6 O at 1.86–2.68 Å
Mn ×1 at 0.9012 0.6266 0.3978; neighbours 6 O at 2.03–2.57 Å
Si ×1 at 0.7686 0.6403 0.9795; neighbours 4 O at 1.59–1.68 Å
Si ×1 at 0.0405 0.7919 0.7858; neighbours 4 O at 1.59–1.63 Å
Si ×1 at 0.4791 0.8008 0.7873; neighbours 4 O at 1.59–1.63 Å
Si ×1 at 0.2604 0.0176 0.3960; neighbours 4 O at 1.59–1.66 Å
Si ×1 at 0.7682 0.9881 0.6155; neighbours 4 O at 1.59–1.66 Å
Si ×1 at 0.5400 0.2131 0.2270; neighbours 4 O at 1.59–1.65 Å
Si ×1 at 0.9820 0.2170 0.2304; neighbours 4 O at 1.59–1.63 Å
Si ×1 at 0.2530 0.3794 0.0364; neighbours 4 O at 1.55–1.65 Å
O ×1 at 0.2219 0.4267 0.8668; neighbours 1 Si at 1.55 Å, 1 Mn at 1.94 Å
O ×1 at 0.6014 0.7655 0.9561; neighbours 2 Si at 1.63–1.68 Å, 1 Mg at 2.09 Å
O ×1 at 0.6875 0.4395 0.8407; neighbours 1 Si at 1.59 Å, 1 Mn at 1.84 Å
O ×1 at 0.9760 0.7827 0.9539; neighbours 2 Si at 1.61–1.63 Å
O ×1 at 0.2871 0.8536 0.8303; neighbours 2 Si at 1.59 Å
O ×1 at 0.6240 0.9779 0.7406; neighbours 2 Si at 1.61 Å
O ×1 at 0.4181 0.6090 0.6346; neighbours 1 Si at 1.63 Å, 3 Mn at 1.89–2.70 Å
O ×1 at 0.3746 0.2068 0.5520; neighbours 1 Si at 1.62 Å, 2 Mn at 1.97–2.21 Å
O ×1 at 0.8277 0.1908 0.5726; neighbours 1 Si at 1.59 Å, 2 Mn at 2.11–2.16 Å
O ×1 at 0.9812 0.9551 0.7034; neighbours 2 Si at 1.62 Å
O ×1 at 0.9213 0.5888 0.6434; neighbours 1 Si at 1.63 Å, 2 Mn at 1.96–2.16 Å
O ×1 at 0.0907 0.4189 0.3767; neighbours 1 Si at 1.63 Å, 3 Mn at 2.00–2.31 Å
O ×1 at 0.0487 0.0493 0.2989; neighbours 2 Si at 1.62–1.64 Å
O ×1 at 0.2046 0.8137 0.4369; neighbours 1 Si at 1.59 Å, 2 Mn at 2.09–2.11 Å
O ×1 at 0.6449 0.8082 0.4459; neighbours 1 Si at 1.66 Å, 2 Mn at 1.99–2.57 Å, 1 Mg at 2.07 Å
O ×1 at 0.6122 0.3967 0.3860; neighbours 1 Si at 1.61 Å, 3 Mn at 1.97–2.68 Å
O ×1 at 0.4092 0.0162 0.2677; neighbours 2 Si at 1.65 Å, 1 Mg at 2.26 Å
O ×1 at 0.7303 0.1392 0.1909; neighbours 2 Si at 1.63 Å, 1 Mg at 2.40 Å
O ×1 at 0.0407 0.2472 0.0658; neighbours 2 Si at 1.59–1.64 Å
O ×1 at 0.3438 0.5825 0.1862; neighbours 1 Si at 1.65 Å, 1 Mn at 1.86 Å, 1 Mg at 2.01 Å
O ×1 at 0.4128 0.2554 0.0700; neighbours 2 Si at 1.59–1.65 Å
O ×1 at 0.7796 0.6428 0.1671; neighbours 1 Si at 1.59 Å, 1 Mn at 2.03 Å, 1 Mg at 2.11 Å
Volume 404.7 Å³ per formula unit, formation energy -2.861 eV/atom

### Mg6MnSiO8
Space group Cm (No. 8), 32 atoms in the conventional cell
Cell: a = 6.035 Å, b = 6.228 Å, c = 8.401 Å, β = 90.03 °
Mg ×2 at 0.4928 0.0000 1.0000; neighbours 6 O at 2.12–2.17 Å
Mg ×2 at 0.4678 0.0000 0.5001; neighbours 6 O at 2.08–2.42 Å
Mg ×4 at 0.7445 0.7506 0.2515; neighbours 6 O at 2.09–2.19 Å
Mg ×4 at 0.7439 0.7506 0.7475; neighbours 6 O at 2.14–2.19 Å
Mn ×2 at 0.9922 0.0000 0.0003; neighbours 6 O at 2.07–2.17 Å
Si ×2 at 0.9969 0.0000 0.4924; neighbours 3 O at 1.68–2.01 Å
O ×2 at 0.9899 0.0000 0.2535; neighbours 1 Si at 2.01 Å, 1 Mn at 2.13 Å, 4 Mg at 2.15–2.19 Å
O ×2 at 0.9893 0.0000 0.7543; neighbours 1 Mn at 2.07 Å, 4 Mg at 2.15–2.19 Å
O ×2 at 0.4937 0.0000 0.2527; neighbours 6 Mg at 2.08–2.17 Å
O ×2 at 0.4933 0.0000 0.7473; neighbours 6 Mg at 2.08–2.17 Å
O ×4 at 0.7423 0.7490 0.0022; neighbours 4 Mg at 2.09–2.17 Å, 2 Mn at 2.16 Å
O ×4 at 0.3116 0.2994 0.4985; neighbours 1 Si at 1.68 Å, 4 Mg at 2.09–2.42 Å
Volume 157.9 Å³ per formula unit, formation energy -2.681 eV/atom

### MgMn4Si8O22
Space group P1 (No. 1), 35 atoms in the conventional cell
Cell: a = 7.004 Å, b = 7.492 Å, c = 8.547 Å, α = 99.26 °, β = 103.56 °, γ = 107.32 °
Mg ×1 at 0.3945 0.1929 0.8142; neighbours 5 O at 1.98–2.30 Å
Mn ×1 at 0.1227 0.3734 0.6044; neighbours 6 O at 2.00–2.36 Å
Mn ×1 at 0.6554 0.3612 0.6075; neighbours 5 O at 2.01–2.25 Å
Mn ×1 at 0.3578 0.6237 0.3924; neighbours 5 O at 1.82–2.26 Å
Mn ×1 at 0.8709 0.6231 0.3844; neighbours 6 O at 1.81–2.46 Å
Si ×1 at 0.7645 0.6179 0.9769; neighbours 4 O at 1.58–1.65 Å
Si ×1 at 0.0486 0.7844 0.7783; neighbours 4 O at 1.60–1.64 Å
Si ×1 at 0.4858 0.7968 0.7830; neighbours 4 O at 1.59–1.64 Å
Si ×1 at 0.2178 0.0155 0.3929; neighbours 4 O at 1.61 Å
Si ×1 at 0.7686 0.9801 0.6105; neighbours 4 O at 1.59–1.65 Å
Si ×1 at 0.5248 0.2084 0.2240; neighbours 4 O at 1.59–1.63 Å
Si ×1 at 0.9521 0.2148 0.2102; neighbours 4 O at 1.60–1.64 Å
Si ×1 at 0.2315 0.3768 0.0298; neighbours 4 O at 1.58–1.69 Å
O ×1 at 0.2305 0.3842 0.8460; neighbours 1 Si at 1.58 Å, 1 Mn at 2.00 Å, 1 Mg at 2.11 Å
O ×1 at 0.6224 0.7541 0.9398; neighbours 2 Si at 1.59–1.64 Å
O ×1 at 0.6553 0.4099 0.8460; neighbours 1 Si at 1.61 Å, 1 Mg at 1.98 Å, 1 Mn at 2.01 Å
O ×1 at 0.9816 0.7290 0.9355; neighbours 2 Si at 1.60–1.65 Å
O ×1 at 0.3047 0.8756 0.8277; neighbours 2 Si at 1.64 Å, 1 Mg at 2.30 Å
O ×1 at 0.6168 0.9848 0.7306; neighbours 2 Si at 1.63–1.65 Å
O ×1 at 0.3940 0.6153 0.6226; neighbours 1 Si at 1.61 Å, 2 Mn at 1.94–2.15 Å
O ×1 at 0.3186 0.1812 0.5672; neighbours 1 Si at 1.63 Å, 1 Mg at 2.03 Å, 2 Mn at 2.25–2.30 Å
O ×1 at 0.8227 0.1814 0.5614; neighbours 1 Si at 1.59 Å, 2 Mn at 2.07 Å
O ×1 at 0.9843 0.9607 0.7221; neighbours 2 Si at 1.62–1.65 Å
O ×1 at 0.9489 0.5989 0.6189; neighbours 1 Si at 1.63 Å, 3 Mn at 2.00–2.36 Å
O ×1 at 0.0802 0.4151 0.3563; neighbours 1 Si at 1.64 Å, 3 Mn at 2.02–2.46 Å
O ×1 at 0.0165 0.0454 0.2783; neighbours 2 Si at 1.62 Å
O ×1 at 0.1520 0.8009 0.4226; neighbours 1 Si at 1.61 Å, 2 Mn at 1.94–2.26 Å
O ×1 at 0.6542 0.7873 0.4587; neighbours 1 Si at 1.62 Å, 2 Mn at 1.96–2.35 Å
O ×1 at 0.6172 0.4083 0.3679; neighbours 1 Si at 1.62 Å, 2 Mn at 1.97–2.10 Å
O ×1 at 0.3929 0.0416 0.2946; neighbours 2 Si at 1.61 Å
O ×1 at 0.7028 0.1496 0.1668; neighbours 2 Si at 1.59 Å
O ×1 at 0.0085 0.2435 0.0425; neighbours 2 Si at 1.60–1.62 Å
O ×1 at 0.3287 0.5743 0.1707; neighbours 1 Si at 1.60 Å, 1 Mn at 1.82 Å
O ×1 at 0.3781 0.2355 0.0581; neighbours 2 Si at 1.63–1.69 Å, 1 Mg at 2.09 Å
O ×1 at 0.8016 0.5961 0.1619; neighbours 1 Si at 1.58 Å, 1 Mn at 1.81 Å
Volume 403.1 Å³ per formula unit, formation energy -2.863 eV/atom